Crystal structures (calculated, ±1.2 kcal/mol per atom)

ZrH24C8N2F6
Space group R-3 (No. 148), 123 atoms in the conventional cell
Cell: a = 7.973 Å, c = 20.138 Å
Zr ×3; neighbours 6 F at 2.01 Å
H ×18; neighbours 1 C at 1.09 Å
H ×18; neighbours 1 C at 1.09 Å
H ×18; neighbours 1 C at 1.09 Å
H ×18; neighbours 1 C at 1.09 Å
C ×18; neighbours 3 H at 1.09 Å, 1 N at 1.49 Å
C ×6; neighbours 3 H at 1.09 Å, 1 N at 1.49 Å
N ×6; neighbours 4 C at 1.49 Å
F ×18; neighbours 1 Zr at 2.01 Å
Volume 369.5 Å³ per formula unit, formation energy -761 kcal/mol

ZrH7CN4F5
Space group Pnma (No. 62), 72 atoms in the conventional cell
Cell: a = 6.622 Å, b = 6.814 Å, c = 15.896 Å
Zr ×4; neighbours 7 F at 1.97–2.18 Å
H ×4; neighbours 1 N at 1.01 Å
H ×8; neighbours 1 N at 1.01 Å
H ×4; neighbours 1 N at 1.01 Å
H ×4; neighbours 1 N at 1.01 Å
H ×4; neighbours 1 N at 1.01 Å
H ×4; neighbours 1 N at 1.01 Å
C ×4; neighbours 3 N at 1.32 Å
N ×4; neighbours 1 H at 1.01 Å, 1 C at 1.33 Å, 1 N at 1.40 Å
N ×4; neighbours 2 H at 1.01 Å, 1 N at 1.40 Å
N ×4; neighbours 2 H at 1.01 Å, 1 C at 1.33 Å
N ×4; neighbours 2 H at 1.01 Å, 1 C at 1.32 Å
F ×4; neighbours 2 Zr at 2.09–2.15 Å
F ×4; neighbours 2 Zr at 2.14–2.18 Å
F ×4; neighbours 1 Zr at 1.97 Å
F ×8; neighbours 1 Zr at 1.97 Å
Volume 179.3 Å³ per formula unit, formation energy -584 kcal/mol

NaH2CSO4F3
Space group Pnma (No. 62), 48 atoms in the conventional cell
Cell: a = 6.385 Å, b = 5.340 Å, c = 17.219 Å
Na ×4; neighbours 6 O at 2.32–2.41 Å
H ×8; neighbours 1 O at 0.97 Å
C ×4; neighbours 3 F at 1.33 Å, 1 S at 1.83 Å
S ×4; neighbours 3 O at 1.44 Å, 1 C at 1.83 Å
O ×4; neighbours 2 H at 0.97 Å, 2 Na at 2.32–2.41 Å
O ×4; neighbours 1 S at 1.44 Å
O ×8; neighbours 1 S at 1.44 Å, 2 Na at 2.35–2.40 Å
F ×4; neighbours 1 C at 1.33 Å
F ×8; neighbours 1 C at 1.33 Å
Volume 146.8 Å³ per formula unit, formation energy -446 kcal/mol

NaH3C4S4O12F12
Space group I2_13 (No. 199), 288 atoms in the conventional cell
Cell: a = 15.671 Å
Na ×8; neighbours 6 O at 2.30–2.35 Å
H ×24; neighbours 1 O at 1.02 Å
C ×24; neighbours 3 F at 1.32 Å, 1 S at 1.83 Å
C ×8; neighbours 3 F at 1.32 Å, 1 S at 1.83 Å
S ×24; neighbours 3 O at 1.42–1.52 Å, 1 C at 1.83 Å
S ×8; neighbours 3 O at 1.45 Å, 1 C at 1.83 Å
O ×24; neighbours 1 S at 1.42 Å, 1 Na at 2.35 Å
O ×24; neighbours 1 H at 1.02 Å, 1 S at 1.52 Å
O ×24; neighbours 1 S at 1.42 Å, 1 Na at 2.30 Å
O ×24; neighbours 1 S at 1.45 Å
F ×24; neighbours 1 C at 1.32 Å
F ×24; neighbours 1 C at 1.32 Å
F ×24; neighbours 1 C at 1.32 Å
F ×24; neighbours 1 C at 1.32 Å
Volume 481.1 Å³ per formula unit, formation energy -1260 kcal/mol

NdH18C3S3O18F9
Space group P6_3/m (No. 176), 104 atoms in the conventional cell
Cell: a = 13.829 Å, c = 7.250 Å
Nd ×2; neighbours 9 O at 2.46–2.54 Å
H ×12; neighbours 1 O at 0.97 Å
H ×12; neighbours 1 O at 0.97 Å
H ×12; neighbours 1 O at 0.97 Å
C ×6; neighbours 3 F at 1.32 Å, 1 S at 1.83 Å
S ×6; neighbours 3 O at 1.45 Å, 1 C at 1.83 Å
O ×12; neighbours 2 H at 0.97 Å, 1 Nd at 2.46 Å
O ×6; neighbours 2 H at 0.97 Å, 1 Nd at 2.54 Å
O ×12; neighbours 1 S at 1.45 Å
O ×6; neighbours 1 S at 1.45 Å
F ×6; neighbours 1 C at 1.33 Å
F ×12; neighbours 1 C at 1.32 Å
Volume 600.4 Å³ per formula unit, formation energy -1773 kcal/mol

CH3FO2
Space group Pnma (No. 62), 28 atoms in the conventional cell
Cell: a = 6.542 Å, b = 5.494 Å, c = 7.267 Å
H ×4; neighbours 1 O at 0.99 Å
H ×4; neighbours 1 F at 0.95 Å
H ×4; neighbours 1 C at 1.09 Å
C ×4; neighbours 1 H at 1.09 Å, 2 O at 1.23–1.30 Å
O ×4; neighbours 1 C at 1.23 Å
O ×4; neighbours 1 H at 0.99 Å, 1 C at 1.30 Å
F ×4; neighbours 1 H at 0.95 Å
Volume 65.3 Å³ per formula unit, formation energy -192 kcal/mol

Crystal structure

C4H2F6O3
Space group P2_12_12_1 (No. 19), 60 atoms in the conventional cell
Cell: a = 5.970 Å, b = 6.274 Å, c = 18.105 Å
H ×4 at 0.2662 0.0344 0.3978; neighbours 1 O at 0.99 Å
H ×4 at 0.6020 0.1562 0.4596; neighbours 1 O at 0.98 Å
C ×4 at 0.9503 0.0572 0.4134; neighbours 2 O at 1.21–1.30 Å, 1 C at 1.54 Å
C ×4 at 0.7272 0.9702 0.3831; neighbours 1 O at 1.39 Å, 3 C at 1.54 Å
C ×4 at 0.7086 0.0170 0.2995; neighbours 3 F at 1.32 Å, 1 C at 1.55 Å
C ×4 at 0.7065 0.7302 0.4015; neighbours 3 F at 1.32–1.34 Å, 1 C at 1.55 Å
O ×4 at 0.1227 0.9825 0.3777; neighbours 1 H at 0.99 Å, 1 C at 1.30 Å
O ×4 at 0.9487 0.1800 0.4647; neighbours 1 C at 1.21 Å
O ×4 at 0.5496 0.0750 0.4170; neighbours 1 H at 0.98 Å, 1 C at 1.39 Å
F ×4 at 0.7795 0.2146 0.2870; neighbours 1 C at 1.33 Å
F ×4 at 0.8284 0.8844 0.2585; neighbours 1 C at 1.32 Å
F ×4 at 0.4963 0.0040 0.2780; neighbours 1 C at 1.33 Å
F ×4 at 0.7239 0.7073 0.4748; neighbours 1 C at 1.34 Å
F ×4 at 0.8632 0.6117 0.3702; neighbours 1 C at 1.32 Å
F ×4 at 0.5071 0.6568 0.3811; neighbours 1 C at 1.33 Å
Volume 169.5 Å³ per formula unit, formation energy -484 kcal/mol